## Crystal structures (computed, ±1.5 kcal/mol per atom)

### Cu2GdO4
Space group C2/c (No. 15), 28 atoms in the conventional cell
Cell: a = 7.841 Å, b = 9.592 Å, c = 5.630 Å, β = 133.35 °
Gd ×4; neighbours 8 O at 2.37–2.40 Å
Cu ×4; neighbours 4 O at 1.83 Å
Cu ×4; neighbours 4 O at 1.93–1.95 Å
O ×8; neighbours 2 Cu at 1.83–1.95 Å, 2 Gd at 2.37–2.40 Å
O ×8; neighbours 2 Cu at 1.85–1.93 Å, 2 Gd at 2.40 Å
Volume 77.0 Å³ per formula unit, formation energy -309 kcal/mol

### NbOF3
Space group P4_1 (No. 76), 20 atoms in the conventional cell
Cell: a = 5.394 Å, c = 9.360 Å
Nb ×4; neighbours 1 O at 1.68 Å, 5 F at 1.86–2.30 Å
O ×4; neighbours 1 Nb at 1.68 Å
F ×4; neighbours 2 Nb at 1.95–2.30 Å
F ×4; neighbours 1 Nb at 1.86 Å
F ×4; neighbours 2 Nb at 2.05–2.08 Å
Volume 68.1 Å³ per formula unit, formation energy -351 kcal/mol
Same arrangement of atoms: VOF3

### Li3Cd
Space group R-3m (No. 166), 12 atoms in the conventional cell
Cell: a = 3.035 Å, c = 29.615 Å
Li ×6; neighbours 3 Cd at 2.98 Å, 9 Li at 3.04–3.08 Å
Li ×3; neighbours 12 Li at 3.04–3.08 Å
Cd ×3; neighbours 6 Li at 2.98 Å, 6 Cd at 3.04 Å
Volume 78.7 Å³ per formula unit, formation energy -6 kcal/mol
Same arrangement of atoms: VNi3, MgPd3, ReIr3, MoPd3

### Er2Zn17
Space group P6_3/mmc (No. 194), 38 atoms in the conventional cell
Cell: a = 8.897 Å, c = 8.697 Å
Er ×2; neighbours 18 Zn at 3.10–3.43 Å, 2 Er at 4.35 Å
Er ×2; neighbours 20 Zn at 3.05–3.37 Å
Zn ×4; neighbours 13 Zn at 2.60–2.96 Å, 1 Er at 3.05 Å
Zn ×6; neighbours 10 Zn at 2.58–2.71 Å, 2 Er at 3.37 Å
Zn ×12; neighbours 10 Zn at 2.58–2.96 Å, 2 Er at 3.10–3.16 Å
Zn ×12; neighbours 9 Zn at 2.52–2.84 Å, 3 Er at 3.19–3.43 Å
Volume 298.1 Å³ per formula unit, formation energy -103 kcal/mol
Same arrangement of atoms: Y2Co17, Tm2Co17, Ce2Zn17, Ho2Zn17

### Th3In5
Space group Cmcm (No. 63), 32 atoms in the conventional cell
Cell: a = 10.160 Å, b = 8.132 Å, c = 10.417 Å
Th ×4; neighbours 9 In at 3.14–3.53 Å, 8 Th at 4.14–4.44 Å
Th ×8; neighbours 10 In at 3.24–3.51 Å, 7 Th at 4.14–4.44 Å
In ×4; neighbours 6 In at 3.01–3.54 Å, 5 Th at 3.14–3.33 Å
In ×8; neighbours 4 In at 2.96–3.20 Å, 6 Th at 3.15–3.41 Å
In ×8; neighbours 4 In at 2.96–3.54 Å, 6 Th at 3.22–3.53 Å
Volume 215.2 Å³ per formula unit, formation energy -101 kcal/mol

### Ca2Si5N8
Space group Cc (No. 9), 60 atoms in the conventional cell
Cell: a = 14.311 Å, b = 5.590 Å, c = 9.654 Å, β = 112.00 °
Ca ×4; neighbours 7 N at 2.38–3.13 Å
Ca ×4; neighbours 7 N at 2.31–3.06 Å
Si ×4; neighbours 4 N at 1.68–1.76 Å
Si ×4; neighbours 4 N at 1.69–1.79 Å
Si ×4; neighbours 4 N at 1.67–1.76 Å
Si ×4; neighbours 4 N at 1.70–1.78 Å
Si ×4; neighbours 4 N at 1.72–1.74 Å
N ×4; neighbours 3 Si at 1.73–1.78 Å, 2 Ca at 3.06 Å
N ×4; neighbours 2 Si at 1.70–1.74 Å, 2 Ca at 2.39–2.65 Å
N ×4; neighbours 3 Si at 1.76–1.79 Å, 1 Ca at 2.63 Å
N ×4; neighbours 2 Si at 1.68–1.73 Å, 3 Ca at 2.38–2.97 Å
N ×4; neighbours 3 Si at 1.74 Å, 1 Ca at 2.84 Å
N ×4; neighbours 3 Si at 1.73 Å
N ×4; neighbours 2 Si at 1.67–1.72 Å, 3 Ca at 2.31–3.13 Å
N ×4; neighbours 2 Si at 1.69–1.73 Å, 2 Ca at 2.34–2.62 Å
Volume 179.0 Å³ per formula unit, formation energy -470 kcal/mol

### MgSe
Space group P6_3mc (No. 186), 4 atoms in the conventional cell
Cell: a = 4.196 Å, c = 6.772 Å
Mg ×2; neighbours 4 Se at 2.56 Å
Se ×2; neighbours 4 Mg at 2.56 Å
Volume 51.6 Å³ per formula unit, formation energy -70 kcal/mol
Same arrangement of atoms: BBi, CdSe, GaP, MgTe

### VNO3
Space group Pbcm (No. 57), 20 atoms in the conventional cell
Cell: a = 3.144 Å, b = 17.246 Å, c = 5.565 Å
V ×4; neighbours 4 O at 1.76–1.80 Å
N ×4; neighbours 1 O at 1.15 Å
O ×4; neighbours 2 V at 1.76 Å
O ×4; neighbours 2 V at 1.80 Å
O ×4; neighbours 1 N at 1.15 Å
Volume 75.4 Å³ per formula unit, formation energy -134 kcal/mol